Relaxed crystal structure (calculated, from a machine-learned potential, ±5 kJ/mol per atom)

### PbH6C10N8O7
Space group P-1 (No. 2), 64 atoms in the conventional cell
Cell: a = 6.710 Å, b = 8.791 Å, c = 11.353 Å, α = 88.71 °, β = 84.94 °, γ = 88.21 °
H ×2; neighbours 1 N at 1.02 Å
H ×2; neighbours 1 N at 1.02 Å
H ×2; neighbours 1 N at 1.02 Å
H ×2; neighbours 1 N at 1.06 Å
H ×2; neighbours 1 N at 1.05 Å
H ×2; neighbours 1 N at 1.03 Å
Pb ×2; neighbours 6 O at 2.26–3.08 Å, 2 N at 2.67–2.84 Å
C ×2; neighbours 1 O at 1.23 Å, 1 N at 1.41 Å, 1 C at 1.42 Å
C ×2; neighbours 1 O at 1.24 Å, 2 N at 1.36–1.38 Å
C ×2; neighbours 1 O at 1.27 Å, 2 N at 1.33–1.37 Å
C ×2; neighbours 2 N at 1.34–1.36 Å, 1 C at 1.38 Å
C ×2; neighbours 2 C at 1.38–1.42 Å, 1 N at 1.40 Å
C ×2; neighbours 1 O at 1.24 Å, 2 N at 1.37 Å
C ×2; neighbours 2 N at 1.30–1.36 Å, 1 C at 1.42 Å
C ×2; neighbours 1 N at 1.34 Å, 2 C at 1.42–1.44 Å
C ×2; neighbours 1 O at 1.22 Å, 1 N at 1.38 Å, 1 C at 1.44 Å
C ×2; neighbours 1 O at 1.22 Å, 2 N at 1.38 Å
N ×2; neighbours 1 H at 1.02 Å, 2 C at 1.37–1.41 Å
N ×2; neighbours 2 C at 1.33 Å, 1 Pb at 2.67 Å
N ×2; neighbours 1 H at 1.02 Å, 2 C at 1.36–1.40 Å
N ×2; neighbours 1 H at 1.02 Å, 2 C at 1.36–1.38 Å
N ×2; neighbours 1 H at 1.06 Å, 2 C at 1.37 Å
N ×2; neighbours 2 C at 1.30–1.38 Å, 1 Pb at 2.84 Å
N ×2; neighbours 1 H at 1.05 Å, 2 C at 1.34–1.39 Å
N ×2; neighbours 1 H at 1.03 Å, 2 C at 1.36–1.38 Å
O ×2; neighbours 1 C at 1.27 Å, 2 Pb at 2.52–2.56 Å
O ×2; neighbours 1 C at 1.23 Å
O ×2; neighbours 1 C at 1.24 Å
O ×2; neighbours 1 C at 1.24 Å, 1 Pb at 2.71 Å
O ×2; neighbours 1 C at 1.22 Å, 2 Pb at 2.95–3.08 Å
O ×2; neighbours 1 C at 1.22 Å
O ×2; neighbours 1 Pb at 2.26 Å
Volume 333.3 Å³ per formula unit, formation energy -1122 kJ/mol